# Polymorphs of K2PtN4O8 (computed, ±10 kJ/mol)

A) P2_1/c, 220.8 Å³ per formula unit, energy above the lowest 0.0 kJ/mol; a = 9.136 Å, b = 12.635 Å, c = 7.695 Å, β = 96.0 °
   K: 9 O at 2.65–3.44 Å
   Pt: 4 N at 2.01–2.03 Å
   N: 2 O at 1.23 Å, 1 Pt at 2.01–2.03 Å
   O: 1 N at 1.23 Å, 2 to 3 K at 2.65–3.44 Å
B) P2_1/c, 224.3 Å³ per formula unit, energy above the lowest 8.5 kJ/mol; a = 4.645 Å, b = 14.139 Å, c = 7.103 Å, β = 105.9 °
   K: 9 O at 2.70–3.43 Å
   Pt: 4 N at 2.02 Å
   N: 2 O at 1.23 Å, 1 Pt at 2.02 Å
   O: 1 N at 1.23 Å, 2 to 3 K at 2.70–3.43 Å

# Polymorphs of K2PtO6 (±6 kJ/mol)

1) R-3, 109.7 Å³ per formula unit, relative energy 0.0 kJ/mol
   K: 12 O at 2.62–3.17 Å
   Pt: 6 O at 2.03 Å
   O: 1 O at 1.48 Å, 1 Pt at 2.03 Å, 4 K at 2.62–3.17 Å

2) P-1, 171.7 Å³ per formula unit, relative energy 264.0 kJ/mol
   K: 10 O at 2.71–3.49 Å
   Pt: 2 O at 1.86 Å
   O: 1 O at 1.41 Å, 4 K at 2.71–2.75 Å
   O: 1 O at 1.41 Å, 1 Pt at 1.86 Å, 4 K at 2.74–3.49 Å
   O: 1 O at 1.21 Å, 2 K at 3.13–3.32 Å

# Polymorphs of K2RuCl5O (±1.4 kcal/mol)

a) Fmmm, 211.2 Å³ per formula unit, energy above the lowest 19.4 kcal/mol
   K: 8 Cl at 3.13–3.19 Å, 4 O at 3.54 Å
   K: 12 Cl at 3.35–3.54 Å
   Ru: 1 O at 1.79 Å, 5 Cl at 2.32–2.37 Å
   Cl: 1 Ru at 2.32 Å, 4 K at 3.54 Å
   Cl: 1 Ru at 2.37 Å, 4 K at 3.19–3.45 Å
   Cl: 1 Ru at 2.36 Å, 4 K at 3.13–3.35 Å
   O: 2 Ru at 1.79 Å, 4 K at 3.54 Å
   O: 4 K at 3.54 Å

b) Pnma, 210.8 Å³ per formula unit, energy above the lowest 0.0 kcal/mol
   K: 10 Cl at 3.20–3.43 Å
   Ru: 1 O at 1.69 Å, 5 Cl at 2.33–2.46 Å
   Cl: 1 Ru at 2.33 Å, 4 K at 3.31–3.33 Å
   Cl: 1 Ru at 2.46 Å, 4 K at 3.20–3.42 Å
   Cl: 1 Ru at 2.34 Å, 4 K at 3.21–3.43 Å
   Cl: 1 Ru at 2.37 Å, 4 K at 3.24–3.38 Å
   O: 1 Ru at 1.69 Å